## Relaxed crystal structures (calculated, machine-learned potential, ±0.07 eV per atom)

ThCoSi
Space group I4_1md (No. 109), 12 atoms in the conventional cell
Cell: a = 4.076 Å, c = 13.842 Å
Th ×4 at 0.5000 0.5000 0.0785
Co ×4 at 0.0000 0.0000 0.1691
Si ×4 at 0.5000 0.5000 0.4994
Volume 57.5 Å³ per formula unit, formation energy -2.13 eV per formula unit
Same arrangement of atoms: LaIrGe, LaIrAs, NdPtSi, NdAlGe

ThCoSi2
Space group Cmcm (No. 63), 16 atoms in the conventional cell
Cell: a = 4.105 Å, b = 16.326 Å, c = 4.080 Å
Th ×4 at 0.5000 0.3921 0.7500
Co ×4 at 0.5000 0.1799 0.7500
Si ×4 at 0.5000 0.0410 0.7500
Si ×4 at 0.0000 0.2499 0.7500
Volume 68.3 Å³ per formula unit, formation energy -3.35 eV per formula unit

Th2CoSi3
Space group P-6m2 (No. 187), 6 atoms in the conventional cell
Cell: a = 4.075 Å, c = 8.124 Å
Th ×2 at 0.6667 0.3333 0.2423
Co ×1 at 0.3333 0.6667 0.0000
Si ×1 at 0.3333 0.6667 0.5000
Si ×1 at 0.0000 0.0000 0.0000
Si ×1 at 0.0000 0.0000 0.5000
Volume 116.8 Å³ per formula unit, formation energy -4.47 eV per formula unit
Same arrangement of atoms: Gd2NiSi3

ThCo2Si2
Space group I4/mmm (No. 139), 10 atoms in the conventional cell
Cell: a = 4.003 Å, c = 9.720 Å
Th ×2 at 0.5000 0.5000 0.5000
Co ×4 at 0.5000 0.0000 0.2500
Si ×4 at 0.5000 0.5000 0.1308
Volume 77.9 Å³ per formula unit, formation energy -4.07 eV per formula unit
Same arrangement of atoms: TbNi2P2, PrPd2Si2, GdIr2Si2, SmFe2Si2

Ti2Co3Si
Space group P6_3/mmc (No. 194), 12 atoms in the conventional cell
Cell: a = 4.819 Å, c = 7.393 Å
Ti ×4 at 0.6667 0.3333 0.4401
Co ×6 at 0.1705 0.3410 0.2500
Si ×2 at 0.0000 0.0000 0.5000
Volume 74.3 Å³ per formula unit, formation energy -3.44 eV per formula unit
Same arrangement of atoms: Nb2Ni3Si, Ti2NiAl3, Nb2Ni3Ge, Zr2Fe3Ga

Ti4Co4Si7
Space group I4/mmm (No. 139), 60 atoms in the conventional cell
Cell: a = 12.455 Å, c = 4.916 Å
Ti ×8 at 0.1355 0.1355 0.0000
Ti ×8 at 0.1925 0.0000 0.5000
Co ×16 at 0.6496 0.1496 0.2500
Si ×8 at 0.7941 0.7941 0.5000
Si ×8 at 0.2932 0.0000 0.0000
Si ×8 at 0.4059 0.0000 0.5000
Si ×4 at 0.5000 0.5000 0.2497
Volume 190.6 Å³ per formula unit, formation energy -10.70 eV per formula unit
Same arrangement of atoms: Hf4Fe4Ge7, Nb4Fe4Si7, Ti4Ni4Si7, Zr4Fe4Si7

TiCoSi
Space group Pnma (No. 62), 12 atoms in the conventional cell
Cell: a = 6.092 Å, b = 3.706 Å, c = 6.898 Å
Ti ×4 at 0.5161 0.2500 0.3107
Co ×4 at 0.1472 0.2500 0.5641
Si ×4 at 0.2266 0.7500 0.3842
Volume 38.9 Å³ per formula unit, formation energy -2.38 eV per formula unit

Ti6Co16Si7
Space group Fm-3m (No. 225), 116 atoms in the conventional cell
Cell: a = 11.097 Å
Ti ×24 at 0.2988 0.0000 0.5000
Co ×32 at 0.3812 0.8812 0.1188
Co ×32 at 0.8315 0.6685 0.3315
Si ×24 at 0.7500 0.0000 0.2500
Si ×4 at 0.5000 0.0000 0.0000
Volume 341.6 Å³ per formula unit, formation energy -16.85 eV per formula unit
Same arrangement of atoms: Er6Cu16Al7, Nb6Fe16Si7, Sc6Ni16Ge7, Dy6Cu16Al7